Relaxed crystal structures (computed, machine-learned potential, ±0.05 eV/atom)

ScNi2
Space group Fd-3m (No. 227), 24 atoms in the conventional cell, origin choice 2
Cell: a = 6.901 Å
Sc ×8 at 0.6250 0.1250 0.6250
Ni ×16 at 0.7500 0.0000 0.2500
Volume 41.1 Å³ per formula unit, formation energy -0.512 eV/atom

Sc2Ni
Space group Fd-3m (No. 227), 96 atoms in the conventional cell, origin choice 2
Cell: a = 12.106 Å
Sc ×16 at 0.0000 0.0000 0.0000
Sc ×48 at 0.9393 0.1250 0.6250
Ni ×32 at 0.7105 0.2105 0.7105
Volume 55.4 Å³ per formula unit, formation energy -0.351 eV/atom